Crystal structures (computed, machine-learned potential, ±5 kJ/mol per atom)

CuC3N2O5
Space group P-1 (No. 2), 22 atoms in the conventional cell
Cell: a = 6.491 Å, b = 7.105 Å, c = 7.291 Å, α = 101.69 °, β = 107.11 °, γ = 93.58 °
Cu ×2 at 0.5851 0.1445 0.7480; neighbours 1 N at 1.86 Å, 2 O at 1.96–2.35 Å
C ×2 at 0.2714 0.6786 0.7626; neighbours 2 O at 1.16 Å
C ×2 at 0.1075 0.2061 0.8486; neighbours 2 O at 1.16 Å
C ×2 at 0.3235 0.2481 0.4439; neighbours 1 O at 1.24 Å, 2 N at 1.32 Å
N ×2 at 0.3095 0.0903 0.3065; neighbours 1 C at 1.32 Å, 1 N at 1.52 Å, 1 Cu at 1.86 Å
N ×2 at 0.2115 0.2720 0.2662; neighbours 1 C at 1.34 Å, 1 N at 1.52 Å
O ×2 at 0.2006 0.6856 0.5993; neighbours 1 C at 1.16 Å
O ×2 at 0.0006 0.3302 0.8336; neighbours 1 C at 1.16 Å
O ×2 at 0.6550 0.3268 0.0727; neighbours 1 C at 1.16 Å, 1 Cu at 2.35 Å
O ×2 at 0.7873 0.9201 0.1404; neighbours 1 C at 1.16 Å
O ×2 at 0.3986 0.3194 0.6238; neighbours 1 C at 1.24 Å, 1 Cu at 1.96 Å
Volume 156.0 Å³ per formula unit, formation energy -582 kJ/mol

---

Cu3C4P4N2O12
Space group Pbca (No. 61), 100 atoms in the conventional cell
Cell: a = 8.992 Å, b = 9.580 Å, c = 15.801 Å
Cu ×4 at 0.5000 0.0000 0.5000; neighbours 6 O at 1.97–2.35 Å
Cu ×8 at 0.6924 0.5144 0.6297; neighbours 4 O at 1.91–1.93 Å
P ×8 at 0.7657 0.7715 0.5181; neighbours 3 O at 1.50 Å, 1 C at 1.84 Å
P ×8 at 0.4985 0.5483 0.7953; neighbours 3 O at 1.50 Å, 1 C at 1.85 Å
C ×8 at 0.7996 0.7658 0.4033; neighbours 1 N at 1.22 Å, 1 P at 1.84 Å
C ×8 at 0.6034 0.7851 0.2979; neighbours 1 N at 1.23 Å, 1 P at 1.85 Å
N ×8 at 0.7077 0.7629 0.3466; neighbours 2 C at 1.22 Å
O ×8 at 0.6089 0.8252 0.5199; neighbours 1 P at 1.50 Å, 1 Cu at 1.97 Å
O ×8 at 0.7802 0.6173 0.5376; neighbours 1 P at 1.51 Å, 2 Cu at 1.93–2.35 Å
O ×8 at 0.6205 0.3642 0.5588; neighbours 1 P at 1.50 Å, 1 Cu at 1.93 Å
O ×8 at 0.4485 0.9855 0.6228; neighbours 1 P at 1.50 Å, 1 Cu at 2.00 Å
O ×8 at 0.5503 0.4758 0.7164; neighbours 1 P at 1.50 Å, 1 Cu at 1.91 Å
O ×8 at 0.8364 0.5880 0.7081; neighbours 1 P at 1.51 Å, 1 Cu at 1.93 Å
Volume 340.3 Å³ per formula unit, formation energy -2153 kJ/mol

---

Sr2CuCN2O2
Space group P4/mmm (No. 123), 8 atoms in the conventional cell
Cell: a = 3.808 Å, c = 7.985 Å
Sr ×2 at 0.5000 0.5000 0.7117; neighbours 4 O at 2.55 Å, 4 N at 2.90 Å
Cu ×1 at 0.0000 0.0000 0.5000; neighbours 4 O at 1.90 Å
C ×1 at 0.0000 0.0000 0.0000; neighbours 2 N at 1.24 Å
N ×2 at 0.0000 0.0000 0.8449; neighbours 1 C at 1.24 Å, 4 Sr at 2.90 Å
O ×2 at 0.0000 0.5000 0.5000; neighbours 2 Cu at 1.90 Å, 4 Sr at 2.55 Å
Volume 115.8 Å³ per formula unit, formation energy -1099 kJ/mol

---

CuCNS
Space group R3m (No. 160), 12 atoms in the conventional cell
Cell: a = 3.831 Å, c = 16.450 Å
Cu ×3 at 0.6667 0.3333 0.3341; neighbours 1 N at 1.93 Å, 3 S at 2.32 Å
C ×3 at 0.3333 0.6667 0.4792; neighbours 1 N at 1.16 Å, 1 S at 1.67 Å
S ×3 at 0.3333 0.6667 0.3775; neighbours 1 C at 1.67 Å, 3 Cu at 2.32 Å
N ×3 at 0.3333 0.6667 0.5499; neighbours 1 C at 1.16 Å, 1 Cu at 1.93 Å
Volume 69.7 Å³ per formula unit, formation energy 49 kJ/mol

---

CuCNS
Space group Pbca (No. 61), 32 atoms in the conventional cell
Cell: a = 6.623 Å, b = 11.017 Å, c = 7.217 Å
Cu ×8 at 0.6309 0.3162 0.3494; neighbours 1 N at 1.93 Å, 3 S at 2.34 Å
C ×8 at 0.6407 0.9207 0.7053; neighbours 1 N at 1.16 Å, 1 S at 1.67 Å
S ×8 at 0.1797 0.7820 0.8816; neighbours 1 C at 1.67 Å, 3 Cu at 2.34 Å
N ×8 at 0.3831 0.9831 0.2323; neighbours 1 C at 1.16 Å, 1 Cu at 1.93 Å
Volume 65.8 Å³ per formula unit, formation energy 48 kJ/mol

---

NaCu5C6
Space group Pnma (No. 62), 48 atoms in the conventional cell
Cell: a = 7.323 Å, b = 10.914 Å, c = 7.226 Å
Na ×4 at 0.0611 0.2500 0.3187; neighbours 10 C at 2.64–2.84 Å, 10 Cu at 3.09–3.66 Å, 2 Na at 3.79 Å
Cu ×4 at 0.0976 0.7500 0.0782; neighbours 4 C at 1.98–2.12 Å, 2 Cu at 2.45 Å, 2 Na at 3.09–3.12 Å
Cu ×8 at 0.0516 0.9603 0.1856; neighbours 5 C at 2.08–2.24 Å, 6 Cu at 2.45–3.11 Å, 1 Na at 3.31 Å
Cu ×8 at 0.1960 0.9486 0.4923; neighbours 4 C at 1.96–2.22 Å, 5 Cu at 2.46–3.11 Å, 3 Na at 3.18–3.66 Å
C ×8 at 0.1977 0.5641 0.7632; neighbours 1 C at 1.28 Å, 4 Cu at 1.96–2.23 Å, 2 Na at 2.72–2.84 Å
C ×8 at 0.1382 0.6061 0.9175; neighbours 1 C at 1.28 Å, 4 Cu at 1.98–2.24 Å, 2 Na at 2.74–2.80 Å
C ×8 at 0.0817 0.6917 0.3575; neighbours 1 C at 1.27 Å, 3 Cu at 2.00–2.12 Å, 1 Na at 2.64 Å
Volume 144.4 Å³ per formula unit, formation energy 599 kJ/mol

Crystal structures (±3 kJ/mol per atom)

Na2CuCPO7
Space group P2_1/m (No. 11), 24 atoms in the conventional cell
Cell: a = 5.075 Å, b = 6.346 Å, c = 8.844 Å, β = 91.04 °
Na ×4 at 0.7393 0.5135 0.2550
Cu ×2 at 0.2856 0.2500 0.1454
P ×2 at 0.2106 0.7500 0.0757
C ×2 at 0.2226 0.2500 0.4213
O ×2 at 0.8131 0.7500 0.4411
O ×2 at 0.4519 0.2500 0.3598
O ×2 at 0.0322 0.2500 0.3211
O ×4 at 0.2956 0.9430 0.1692
O ×2 at 0.6616 0.2500 0.0794
O ×2 at 0.9066 0.7500 0.0531
Volume 142.4 Å³ per formula unit, formation energy -2127 kJ/mol

Na3CuCSO7
Space group P2_1/m (No. 11), 26 atoms in the conventional cell
Cell: a = 5.064 Å, b = 6.891 Å, c = 8.892 Å, β = 91.07 °
Na ×2 at 0.7457 0.7500 0.0768
Na ×4 at 0.2382 0.4894 0.2562
Cu ×2 at 0.7292 0.2500 0.3678
C ×2 at 0.7520 0.2500 0.0630
S ×2 at 0.7107 0.7500 0.4037
O ×2 at 0.2801 0.7500 0.0815
O ×2 at 0.9843 0.2500 0.1216
O ×2 at 0.5477 0.2500 0.1478
O ×4 at 0.7896 0.5778 0.3169
O ×2 at 0.4175 0.7500 0.4168
O ×2 at 0.1696 0.2500 0.4447
Volume 155.1 Å³ per formula unit, formation energy -2216 kJ/mol

Na2CuCSO7
Space group P2_1/m (No. 11), 24 atoms in the conventional cell
Cell: a = 4.992 Å, b = 7.092 Å, c = 8.543 Å, β = 91.84 °
Na ×4 at 0.7397 0.9977 0.2772
Cu ×2 at 0.2836 0.2500 0.1418
C ×2 at 0.2225 0.2500 0.4161
S ×2 at 0.2199 0.7500 0.0905
O ×2 at 0.8131 0.7500 0.4408
O ×2 at 0.4564 0.2500 0.3535
O ×2 at 0.0264 0.2500 0.3106
O ×4 at 0.2966 0.9196 0.1769
O ×2 at 0.6559 0.2500 0.0654
O ×2 at 0.9211 0.7500 0.0617
Volume 151.1 Å³ per formula unit, formation energy -1967 kJ/mol

NaCuCSO7
Space group P2_1 (No. 4), 22 atoms in the conventional cell
Cell: a = 4.841 Å, b = 7.072 Å, c = 8.730 Å, β = 90.96 °
Na ×2 at 0.7454 0.5359 0.7517
Cu ×2 at 0.2860 0.2420 0.6474
C ×2 at 0.1976 0.2365 0.9090
S ×2 at 0.2148 0.7566 0.5815
O ×2 at 0.8479 0.7173 0.9566
O ×2 at 0.4399 0.2485 0.8443
O ×2 at 0.0138 0.2479 0.7968
O ×2 at 0.2669 0.9236 0.6714
O ×2 at 0.2937 0.5851 0.6639
O ×2 at 0.6464 0.2687 0.5692
O ×2 at 0.9101 0.7400 0.5429
Volume 149.4 Å³ per formula unit, formation energy -1494 kJ/mol

Na4Cu2C4SO16
Space group Fddd (No. 70), 216 atoms in the conventional cell, origin choice 2
Cell: a = 13.452 Å, b = 13.514 Å, c = 13.708 Å
Na ×16 at 0.1250 0.8342 0.6250
Na ×16 at 0.8345 0.6250 0.1250
Cu ×16 at 0.0000 0.5000 0.0000
C ×32 at 0.2866 0.7869 0.7878
S ×8 at 0.8750 0.8750 0.8750
O ×32 at 0.2733 0.8564 0.7257
O ×32 at 0.9390 0.8111 0.8142
O ×32 at 0.2276 0.7772 0.8600
O ×32 at 0.1069 0.9733 0.7260
Volume 311.5 Å³ per formula unit, formation energy -3843 kJ/mol

Na3CuSiCO7
Space group P2_1/m (No. 11), 26 atoms in the conventional cell
Cell: a = 5.083 Å, b = 6.458 Å, c = 8.826 Å, β = 91.37 °
Na ×2 at 0.2746 0.7500 0.9123
Na ×4 at 0.7573 0.9870 0.7274
Cu ×2 at 0.2861 0.2500 0.6559
Si ×2 at 0.2142 0.7500 0.5769
C ×2 at 0.2189 0.2500 0.9355
O ×2 at 0.8071 0.7500 0.9216
O ×2 at 0.4481 0.2500 0.8764
O ×2 at 0.0186 0.2500 0.8434
O ×4 at 0.2833 0.9470 0.6869
O ×2 at 0.8974 0.7500 0.5366
O ×2 at 0.6337 0.2500 0.5811
Volume 144.8 Å³ per formula unit, formation energy -2419 kJ/mol